Crystal structure (calculated, ±0.03 eV per atom)

LiAg2F4
Space group P2_1/c (No. 14), 28 atoms in the conventional cell
Cell: a = 7.184 Å, b = 5.364 Å, c = 9.809 Å, β = 94.79 °
Li ×4 at 0.7474 0.5190 0.1714
Ag ×2 at 0.0000 0.0000 0.0000
Ag ×2 at 0.5000 0.0000 0.0000
Ag ×4 at 0.2503 0.5132 0.1579
F ×4 at 0.5369 0.7022 0.1301
F ×4 at 0.9467 0.6763 0.1040
F ×4 at 0.7189 0.1951 0.1109
F ×4 at 0.2231 0.0744 0.1422
Volume 94.2 Å³ per formula unit, formation energy -11.80 eV per formula unit